# Relaxed crystal structures (calculated, ±1.2 kcal/mol per atom)

Y3GeO8
Space group P-1 (No. 2), 24 atoms in the conventional cell
Cell: a = 5.296 Å, b = 5.964 Å, c = 10.404 Å, α = 85.53 °, β = 85.91 °, γ = 76.43 °
Y ×2; neighbours 7 O at 2.19–2.35 Å
Y ×2; neighbours 8 O at 2.21–2.43 Å
Y ×2; neighbours 8 O at 2.27–2.56 Å
Ge ×2; neighbours 5 O at 1.76–1.91 Å
O ×2; neighbours 1 Ge at 1.87 Å, 3 Y at 2.23–2.40 Å
O ×2; neighbours 1 Ge at 1.80 Å, 3 Y at 2.21–2.54 Å
O ×2; neighbours 1 O at 1.52 Å, 3 Y at 2.32–2.43 Å
O ×2; neighbours 1 O at 1.52 Å, 3 Y at 2.28–2.39 Å
O ×2; neighbours 1 O at 1.53 Å, 3 Y at 2.19–2.56 Å
O ×2; neighbours 1 Ge at 1.89 Å, 3 Y at 2.28–2.33 Å
O ×2; neighbours 1 Ge at 1.91 Å, 3 Y at 2.27–2.35 Å
O ×2; neighbours 1 Ge at 1.76 Å, 2 Y at 2.32–2.35 Å
Volume 159.0 Å³ per formula unit, formation energy -820 kcal/mol

ZnH12N4Cl2O8
Space group F-43m (No. 216), 108 atoms in the conventional cell
Cell: a = 10.164 Å
Zn ×4; neighbours 4 N at 2.02 Å
H ×48; neighbours 1 N at 1.02 Å
N ×16; neighbours 3 H at 1.02 Å, 1 Zn at 2.02 Å
Cl ×4; neighbours 4 O at 1.44 Å
Cl ×4; neighbours 4 O at 1.44 Å
O ×16; neighbours 1 Cl at 1.44 Å
O ×16; neighbours 1 Cl at 1.44 Å
Volume 262.5 Å³ per formula unit, formation energy -261 kcal/mol

BaAlSn4O7
Space group P6_3mc (No. 186), 26 atoms in the conventional cell
Cell: a = 5.984 Å, c = 13.898 Å
Ba ×2; neighbours 9 O at 2.80–3.00 Å
Al ×2; neighbours 6 O at 1.95–2.00 Å
Sn ×6; neighbours 3 O at 2.17–2.18 Å
Sn ×2; neighbours 4 O at 1.93–1.98 Å
O ×6; neighbours 1 Sn at 1.93 Å, 1 Al at 1.95 Å, 2 Ba at 3.00 Å
O ×2; neighbours 4 Sn at 1.98–2.18 Å
O ×6; neighbours 1 Al at 2.00 Å, 2 Sn at 2.17 Å, 1 Ba at 2.80 Å
Volume 215.5 Å³ per formula unit, formation energy -552 kcal/mol

K2NaBiF6
Space group Fm-3m (No. 225), 40 atoms in the conventional cell
Cell: a = 8.857 Å
K ×8; neighbours 12 F at 3.13 Å
Na ×4; neighbours 6 F at 2.21 Å
Bi ×4; neighbours 6 F at 2.22 Å
F ×24; neighbours 1 Na at 2.21 Å, 1 Bi at 2.22 Å, 4 K at 3.13 Å
Volume 173.7 Å³ per formula unit, formation energy -623 kcal/mol
Same arrangement of atoms: Eu2ZrNbO6, Eu2ZrVO6, NiPb2WO6, K2CuPrCl6